# Solid-state reactions, energies at 0 K (calculated, from a machine-learned potential)

2 KF + MgI2 = 2 KI + MgF2
Formation energies (kcal/mol): KF -136; MgI2 -88; KI -79; MgF2 -269.
ΔE = 2×(-79) + 1×(-269) − 2×(-136) − 1×(-88) = -67 ± 1.2 kcal/mol

3 SrCl2 + 2 LaBr3 = 3 SrBr2 + 2 LaCl3
Formation energies (kcal/mol): SrCl2 -200; LaBr3 -212; SrBr2 -170; LaCl3 -257.
ΔE = 3×(-170) + 2×(-257) − 3×(-200) − 2×(-212) = 0 ± 3 kcal/mol

---

# Mixtures of solids and their lowest-energy products at 0 K

2 KF + Ba -> 2 K + BaF2   -0.81 ± 0.1 eV
AsCl3 + Pm -> As + PmCl3   -6.68 ± 0.1 eV

---

# Solid-state reactions, energies at 0 K

KF + 3 HoF3 → KHo3F10   -50 ± 10 kJ/mol
4 TlI + GeI2 → Tl4GeI6   -13 ± 8 kJ/mol
5 Li3N + Si3N4 → 3 Li5SiN3   -561 ± 90 kJ/mol
CsBr + MgBr2 → CsMgBr3   -28 ± 4 kJ/mol
Au2O3 + 2 Gd2O3 → Gd4Au2O9   -157 ± 20 kJ/mol
3 SnO2 + Na2O → Na2Sn3O7   -128 ± 19 kJ/mol
Ga2O3 + 5 Rb2O → 2 Rb5GaO4   -435 ± 30 kJ/mol
LaI3 + 3 CsI → Cs3LaI6   -14 ± 7 kJ/mol
MoO3 + SO3 → MoSO6   -74 ± 18 kJ/mol
As2O5 + 3 TeO2 → As2Te3O11   -28 ± 50 kJ/mol